Relaxed crystal structure (calculated, ±0.7 kcal/mol per atom)

AgC6SbN4O2F6
Space group C2/c (No. 15), 80 atoms in the conventional cell
Cell: a = 11.734 Å, b = 10.170 Å, c = 10.577 Å, β = 90.50 °
Ag ×4 at 0.5000 0.1949 0.7500; neighbours 4 N at 2.26–2.32 Å
Sb ×4 at 0.5000 0.7996 0.7500; neighbours 6 F at 1.88 Å
C ×8 at 0.8652 0.9155 0.5501; neighbours 1 N at 1.15 Å, 1 C at 1.47 Å
C ×8 at 0.8020 0.0202 0.4851; neighbours 1 O at 1.20 Å, 2 C at 1.47 Å
C ×8 at 0.2856 0.9195 0.4354; neighbours 1 N at 1.15 Å, 1 C at 1.47 Å
N ×8 at 0.4140 0.3346 0.6040; neighbours 1 C at 1.15 Å, 1 Ag at 2.32 Å
N ×8 at 0.3528 0.8764 0.3686; neighbours 1 C at 1.15 Å, 1 Ag at 2.26 Å
O ×8 at 0.8204 0.9470 0.8786; neighbours 1 C at 1.20 Å
F ×8 at 0.4370 0.6688 0.6439; neighbours 1 Sb at 1.89 Å
F ×8 at 0.4376 0.9313 0.6455; neighbours 1 Sb at 1.88 Å
F ×8 at 0.3662 0.7985 0.8464; neighbours 1 Sb at 1.88 Å
Volume 315.5 Å³ per formula unit, formation energy -328 kcal/mol

Relaxed crystal structures (±5 kJ/mol per atom)

AgC4OF9
Space group P-1 (No. 2), 60 atoms in the conventional cell
Cell: a = 6.737 Å, b = 10.030 Å, c = 10.772 Å, α = 85.76 °, β = 89.71 °, γ = 89.15 °
Ag ×2; neighbours 3 O at 2.19–2.48 Å
Ag ×2; neighbours 2 O at 2.12–2.16 Å
C ×2; neighbours 3 F at 1.33 Å, 1 C at 1.56 Å
C ×2; neighbours 3 F at 1.33 Å, 1 C at 1.56 Å
C ×2; neighbours 3 F at 1.32–1.34 Å, 1 C at 1.56 Å
C ×2; neighbours 3 F at 1.32 Å, 1 C at 1.56 Å
C ×2; neighbours 1 O at 1.37 Å, 3 C at 1.56 Å
C ×2; neighbours 3 F at 1.32 Å, 1 C at 1.56 Å
C ×2; neighbours 3 F at 1.33 Å, 1 C at 1.56 Å
C ×2; neighbours 1 O at 1.38 Å, 3 C at 1.56 Å
O ×2; neighbours 1 C at 1.38 Å, 3 Ag at 2.16–2.48 Å
O ×2; neighbours 1 C at 1.37 Å, 2 Ag at 2.12–2.19 Å
F ×2; neighbours 1 C at 1.34 Å
F ×2; neighbours 1 C at 1.32 Å
F ×2; neighbours 1 C at 1.33 Å
F ×2; neighbours 1 C at 1.32 Å
F ×2; neighbours 1 C at 1.33 Å
F ×2; neighbours 1 C at 1.34 Å
F ×2; neighbours 1 C at 1.33 Å
F ×2; neighbours 1 C at 1.32 Å
F ×2; neighbours 1 C at 1.34 Å
F ×2; neighbours 1 C at 1.33 Å
F ×2; neighbours 1 C at 1.33 Å
F ×2; neighbours 1 C at 1.34 Å
F ×2; neighbours 1 C at 1.33 Å
F ×2; neighbours 1 C at 1.33 Å
F ×2; neighbours 1 C at 1.33 Å
F ×2; neighbours 1 C at 1.33 Å
F ×2; neighbours 1 C at 1.33 Å
F ×2; neighbours 1 C at 1.33 Å
Volume 181.5 Å³ per formula unit, formation energy -2133 kJ/mol

AgCS2O6F3
Space group P2_1/c (No. 14), 52 atoms in the conventional cell
Cell: a = 5.077 Å, b = 24.914 Å, c = 5.505 Å, β = 100.46 °
Ag ×4; neighbours 6 O at 2.45–2.73 Å
C ×4; neighbours 3 F at 1.32 Å, 1 S at 1.84 Å
S ×4; neighbours 3 O at 1.42–1.56 Å, 1 C at 1.84 Å
S ×4; neighbours 4 O at 1.43–1.73 Å
O ×4; neighbours 1 S at 1.44 Å, 2 Ag at 2.54 Å
O ×4; neighbours 2 S at 1.56–1.73 Å
O ×4; neighbours 1 S at 1.43 Å, 1 Ag at 2.53 Å
O ×4; neighbours 1 S at 1.42 Å, 1 Ag at 2.73 Å
O ×4; neighbours 1 S at 1.42 Å, 1 Ag at 2.45 Å
O ×4; neighbours 1 S at 1.44 Å, 1 Ag at 2.45 Å
F ×4; neighbours 1 C at 1.32 Å
F ×4; neighbours 1 C at 1.32 Å
F ×4; neighbours 1 C at 1.32 Å
Volume 171.2 Å³ per formula unit, formation energy -1667 kJ/mol

AgMo4H22C8N3O15
Space group P-1 (No. 2), 106 atoms in the conventional cell
Cell: a = 9.985 Å, b = 10.458 Å, c = 11.758 Å, α = 85.47 °, β = 65.15 °, γ = 69.61 °
Ag ×2; neighbours 6 O at 2.46–2.67 Å
Mo ×2; neighbours 6 O at 1.69–2.47 Å
Mo ×2; neighbours 6 O at 1.70–2.34 Å
Mo ×2; neighbours 6 O at 1.70–2.32 Å
Mo ×2; neighbours 6 O at 1.70–2.31 Å
H ×2; neighbours 1 C at 1.09 Å
H ×2; neighbours 1 C at 1.09 Å
H ×2; neighbours 1 C at 1.09 Å
H ×2; neighbours 1 C at 1.09 Å
H ×2; neighbours 1 C at 1.09 Å
H ×2; neighbours 1 C at 1.09 Å
H ×2; neighbours 1 C at 1.09 Å
H ×2; neighbours 1 C at 1.09 Å
H ×2; neighbours 1 C at 1.09 Å
H ×2; neighbours 1 C at 1.09 Å
H ×2; neighbours 1 C at 1.09 Å
H ×2; neighbours 1 C at 1.09 Å
H ×2; neighbours 1 C at 1.09 Å
H ×2; neighbours 1 C at 1.09 Å
H ×2; neighbours 1 N at 1.04 Å
H ×2; neighbours 1 C at 1.09 Å
H ×2; neighbours 1 C at 1.09 Å
H ×2; neighbours 1 N at 1.04 Å
H ×2; neighbours 1 C at 1.08 Å
H ×2; neighbours 1 C at 1.09 Å
H ×2; neighbours 1 C at 1.09 Å
H ×2; neighbours 1 C at 1.09 Å
C ×2; neighbours 3 H at 1.09 Å, 1 N at 1.45 Å
C ×2; neighbours 3 H at 1.09 Å, 1 N at 1.45 Å
C ×2; neighbours 3 H at 1.09 Å, 1 N at 1.45 Å
C ×2; neighbours 1 H at 1.09 Å, 1 O at 1.24 Å, 1 N at 1.33 Å
C ×2; neighbours 3 H at 1.09 Å, 1 N at 1.45 Å
C ×2; neighbours 3 H at 1.09 Å, 1 N at 1.48 Å
C ×2; neighbours 1 H at 1.09 Å, 1 O at 1.25 Å, 1 N at 1.32 Å
C ×2; neighbours 3 H at 1.08 Å, 1 N at 1.48 Å
N ×2; neighbours 3 C at 1.33–1.45 Å
N ×2; neighbours 3 C at 1.32–1.45 Å
N ×2; neighbours 2 H at 1.04 Å, 2 C at 1.48 Å
O ×2; neighbours 1 Mo at 1.73 Å, 1 Ag at 2.49 Å
O ×2; neighbours 1 Mo at 1.72 Å, 1 Ag at 2.48 Å
O ×2; neighbours 1 C at 1.24 Å
O ×2; neighbours 1 Mo at 1.72 Å, 2 Ag at 2.46–2.67 Å
O ×2; neighbours 1 Mo at 1.70 Å
O ×2; neighbours 1 Mo at 1.69 Å
O ×2; neighbours 3 Mo at 1.95–2.29 Å
O ×2; neighbours 2 Mo at 1.75–2.22 Å
O ×2; neighbours 3 Mo at 1.95–2.32 Å
O ×2; neighbours 2 Mo at 1.88–1.92 Å
O ×2; neighbours 2 Mo at 1.88–1.93 Å
O ×2; neighbours 1 Mo at 1.70 Å, 1 Ag at 2.47 Å
O ×2; neighbours 1 C at 1.25 Å, 1 Ag at 2.46 Å
O ×2; neighbours 1 Mo at 1.70 Å
O ×2; neighbours 5 Mo at 2.11–2.47 Å
Volume 520.5 Å³ per formula unit, formation energy -4182 kJ/mol

NaAgH16C4N2S4O10
Space group Pnna (No. 52), 152 atoms in the conventional cell
Cell: a = 11.062 Å, b = 13.956 Å, c = 11.014 Å
Na ×4; neighbours 6 O at 2.30–2.42 Å
Ag ×4; neighbours 2 N at 2.28 Å, 2 O at 2.37 Å
H ×8; neighbours 1 O at 0.97 Å
H ×8; neighbours 1 C at 1.09 Å
H ×8; neighbours 1 O at 0.97 Å
H ×8; neighbours 1 C at 1.09 Å
H ×8; neighbours 1 C at 1.09 Å
H ×8; neighbours 1 C at 1.09 Å
H ×8; neighbours 1 C at 1.09 Å
H ×8; neighbours 1 C at 1.09 Å
C ×8; neighbours 3 H at 1.09 Å, 1 S at 1.76 Å
C ×8; neighbours 3 H at 1.09 Å, 1 S at 1.76 Å
S ×8; neighbours 2 O at 1.44 Å, 1 N at 1.60 Å, 1 C at 1.76 Å
S ×8; neighbours 2 O at 1.44 Å, 1 N at 1.60 Å, 1 C at 1.76 Å
N ×8; neighbours 2 S at 1.60 Å, 1 Ag at 2.28 Å
O ×8; neighbours 2 H at 0.97 Å, 1 Na at 2.30 Å, 1 Ag at 2.37 Å
O ×8; neighbours 1 S at 1.44 Å, 1 Na at 2.38 Å
O ×8; neighbours 1 S at 1.45 Å
O ×8; neighbours 1 S at 1.44 Å, 1 Na at 2.42 Å
O ×8; neighbours 1 S at 1.45 Å
Volume 425.1 Å³ per formula unit, formation energy -2551 kJ/mol

Ag2H2C2N6O13
Space group Pna2_1 (No. 33), 100 atoms in the conventional cell
Cell: a = 8.609 Å, b = 8.854 Å, c = 15.065 Å
Ag ×4; neighbours 7 O at 2.48–2.68 Å
Ag ×4; neighbours 4 O at 2.41–2.72 Å
H ×4; neighbours 1 O at 0.97 Å
H ×4; neighbours 1 O at 0.97 Å
C ×4; neighbours 3 N at 1.40 Å
C ×4; neighbours 3 N at 1.37–1.44 Å
N ×4; neighbours 2 O at 1.24 Å, 1 C at 1.37 Å
N ×4; neighbours 2 O at 1.24 Å, 1 C at 1.40 Å
N ×4; neighbours 2 O at 1.23–1.25 Å, 1 C at 1.38 Å
N ×4; neighbours 2 O at 1.23 Å, 1 C at 1.40 Å
N ×4; neighbours 2 O at 1.22 Å, 1 C at 1.44 Å
N ×4; neighbours 2 O at 1.23 Å, 1 C at 1.40 Å
O ×4; neighbours 1 N at 1.25 Å, 1 Ag at 2.53 Å
O ×4; neighbours 1 N at 1.24 Å, 1 Ag at 2.62 Å
O ×4; neighbours 1 N at 1.24 Å, 1 Ag at 2.60 Å
O ×4; neighbours 1 N at 1.23 Å, 1 Ag at 2.65 Å
O ×4; neighbours 1 N at 1.24 Å, 1 Ag at 2.58 Å
O ×4; neighbours 1 N at 1.22 Å
O ×4; neighbours 1 N at 1.23 Å, 1 Ag at 2.72 Å
O ×4; neighbours 1 N at 1.23 Å
O ×4; neighbours 1 N at 1.24 Å, 1 Ag at 2.51 Å
O ×4; neighbours 1 N at 1.24 Å, 1 Ag at 2.68 Å
O ×4; neighbours 1 N at 1.25 Å, 1 Ag at 2.48 Å
O ×4; neighbours 1 N at 1.23 Å
O ×4; neighbours 2 H at 0.97 Å, 2 Ag at 2.41 Å
Volume 287.1 Å³ per formula unit, formation energy -306 kJ/mol

AgH7CN8O7
Space group P2_1/c (No. 14), 96 atoms in the conventional cell
Cell: a = 7.168 Å, b = 22.192 Å, c = 5.862 Å, β = 92.76 °
Ag ×4; neighbours 3 N at 2.17–2.34 Å
H ×4; neighbours 1 N at 1.02 Å
H ×4; neighbours 1 N at 1.02 Å
H ×4; neighbours 1 N at 1.01 Å
H ×4; neighbours 1 O at 0.96 Å
H ×4; neighbours 1 N at 1.01 Å
H ×4; neighbours 1 O at 0.97 Å
H ×4; neighbours 1 N at 1.03 Å
C ×4; neighbours 3 N at 1.31–1.36 Å
N ×4; neighbours 1 H at 1.01 Å, 1 C at 1.34 Å, 1 N at 1.40 Å
N ×4; neighbours 2 O at 1.22–1.24 Å, 1 N at 1.37 Å
N ×4; neighbours 2 H at 1.01–1.03 Å, 1 C at 1.31 Å
N ×4; neighbours 1 N at 1.34 Å, 1 C at 1.36 Å, 1 Ag at 2.29 Å
N ×4; neighbours 2 H at 1.02 Å, 1 N at 1.40 Å, 1 Ag at 2.34 Å
N ×4; neighbours 2 O at 1.21 Å, 1 N at 1.40 Å
N ×4; neighbours 2 O at 1.23 Å, 1 N at 1.34 Å
N ×4; neighbours 2 N at 1.37–1.40 Å, 1 Ag at 2.17 Å
O ×4; neighbours 1 N at 1.24 Å
O ×4; neighbours 1 N at 1.23 Å
O ×4; neighbours 1 N at 1.22 Å
O ×4; neighbours 1 N at 1.23 Å
O ×4; neighbours 1 N at 1.24 Å
O ×4; neighbours 1 N at 1.21 Å
O ×4; neighbours 2 H at 0.96 Å
Volume 232.9 Å³ per formula unit, formation energy -340 kJ/mol

AgH12C6N13O3
Space group P-1 (No. 2), 70 atoms in the conventional cell
Cell: a = 7.887 Å, b = 9.731 Å, c = 10.012 Å, α = 64.42 °, β = 77.79 °, γ = 68.58 °
Ag ×2; neighbours 2 N at 2.19 Å
H ×2; neighbours 1 N at 1.01 Å
H ×2; neighbours 1 N at 1.01 Å
H ×2; neighbours 1 N at 1.02 Å
H ×2; neighbours 1 N at 1.02 Å
H ×2; neighbours 1 N at 1.01 Å
H ×2; neighbours 1 N at 1.01 Å
H ×2; neighbours 1 N at 1.01 Å
H ×2; neighbours 1 N at 1.02 Å
H ×2; neighbours 1 N at 1.02 Å
H ×2; neighbours 1 N at 1.01 Å
H ×2; neighbours 1 N at 1.01 Å
H ×2; neighbours 1 N at 1.01 Å
C ×2; neighbours 3 N at 1.33–1.35 Å
C ×2; neighbours 3 N at 1.33–1.36 Å
C ×2; neighbours 3 N at 1.33–1.36 Å
C ×2; neighbours 3 N at 1.33–1.35 Å
C ×2; neighbours 3 N at 1.33–1.36 Å
C ×2; neighbours 3 N at 1.33 Å
N ×2; neighbours 2 C at 1.34 Å
N ×2; neighbours 2 H at 1.01 Å, 1 C at 1.33 Å
N ×2; neighbours 3 O at 1.24 Å
N ×2; neighbours 2 H at 1.01 Å, 1 C at 1.33 Å
N ×2; neighbours 2 H at 1.01 Å, 1 C at 1.33 Å
N ×2; neighbours 2 C at 1.33 Å
N ×2; neighbours 2 H at 1.01 Å, 1 C at 1.35 Å
N ×2; neighbours 2 C at 1.35 Å, 1 Ag at 2.20 Å
N ×2; neighbours 2 H at 1.01 Å, 1 C at 1.33 Å
N ×2; neighbours 2 C at 1.33 Å
N ×2; neighbours 2 C at 1.36 Å, 1 Ag at 2.19 Å
N ×2; neighbours 2 C at 1.34 Å
N ×2; neighbours 2 H at 1.01 Å, 1 C at 1.35 Å
O ×2; neighbours 1 N at 1.25 Å
O ×2; neighbours 1 N at 1.24 Å
O ×2; neighbours 1 N at 1.26 Å
Volume 322.0 Å³ per formula unit, formation energy -545 kJ/mol

AgH12C6N5O3
Space group Pna2_1 (No. 33), 108 atoms in the conventional cell
Cell: a = 13.712 Å, b = 10.256 Å, c = 6.490 Å
Ag ×4; neighbours 3 N at 2.34–2.38 Å, 2 O at 2.58–2.63 Å
H ×4; neighbours 1 C at 1.09 Å
H ×4; neighbours 1 C at 1.09 Å
H ×4; neighbours 1 C at 1.09 Å
H ×4; neighbours 1 C at 1.09 Å
H ×4; neighbours 1 C at 1.09 Å
H ×4; neighbours 1 C at 1.09 Å
H ×4; neighbours 1 C at 1.09 Å
H ×4; neighbours 1 C at 1.09 Å
H ×4; neighbours 1 C at 1.09 Å
H ×4; neighbours 1 C at 1.09 Å
H ×4; neighbours 1 C at 1.09 Å
H ×4; neighbours 1 C at 1.09 Å
C ×4; neighbours 2 H at 1.09 Å, 2 N at 1.48 Å
C ×4; neighbours 2 H at 1.09 Å, 2 N at 1.46–1.48 Å
C ×4; neighbours 2 H at 1.09 Å, 2 N at 1.46–1.48 Å
C ×4; neighbours 2 H at 1.09 Å, 2 N at 1.47 Å
C ×4; neighbours 2 H at 1.09 Å, 2 N at 1.47 Å
C ×4; neighbours 2 H at 1.09 Å, 2 N at 1.46–1.48 Å
N ×4; neighbours 3 C at 1.47 Å, 1 Ag at 2.38 Å
N ×4; neighbours 3 C at 1.46 Å
N ×4; neighbours 3 O at 1.25–1.26 Å
N ×4; neighbours 3 C at 1.47 Å, 1 Ag at 2.38 Å
N ×4; neighbours 3 C at 1.47 Å, 1 Ag at 2.34 Å
O ×4; neighbours 1 N at 1.26 Å, 1 Ag at 2.58 Å
O ×4; neighbours 1 N at 1.25 Å, 1 Ag at 2.63 Å
O ×4; neighbours 1 N at 1.25 Å
Volume 228.2 Å³ per formula unit, formation energy -253 kJ/mol